Relaxed crystal structures (computed, from a machine-learned potential, ±0.03 eV per atom)

### Fe4O7F
Space group P2_1 (No. 4), 24 atoms in the conventional cell
Cell: a = 5.697 Å, b = 4.602 Å, c = 9.580 Å, β = 106.92 °
Fe ×2 at 0.9411 0.9819 0.6210
Fe ×2 at 0.1843 0.0263 0.1170
Fe ×2 at 0.6860 0.9974 0.1312
Fe ×2 at 0.4248 0.9881 0.6162
O ×2 at 0.8530 0.2927 0.4772
O ×2 at 0.3732 0.3004 0.4684
O ×2 at 0.1089 0.3262 0.9661
O ×2 at 0.6106 0.3300 0.9705
O ×2 at 0.4815 0.1944 0.2186
O ×2 at 0.2442 0.1851 0.7153
O ×2 at 0.9846 0.1888 0.2202
F ×2 at 0.7307 0.1887 0.7268
Volume 120.2 Å³ per formula unit, formation energy -17.36 eV per formula unit

---

### Fe5OF11
Space group P1 (No. 1), 17 atoms in the conventional cell
Cell: a = 5.124 Å, b = 5.424 Å, c = 9.021 Å, α = 73.39 °, β = 89.77 °, γ = 63.39 °
Fe ×1 at 0.8200 0.4224 0.6002
Fe ×1 at 0.5329 0.9333 0.8601
Fe ×1 at 0.5036 0.0143 0.5001
Fe ×1 at 0.0316 0.9109 0.3388
Fe ×1 at 0.2680 0.4384 0.0878
O ×1 at 0.9103 0.7382 0.5077
F ×1 at 0.9549 0.6926 0.9161
F ×1 at 0.0444 0.6804 0.2098
F ×1 at 0.4491 0.6965 0.4121
F ×1 at 0.5393 0.7168 0.7191
F ×1 at 0.4664 0.6739 0.0287
F ×1 at 0.5810 0.2061 0.2742
F ×1 at 0.5989 0.1841 0.6618
F ×1 at 0.5160 0.1892 0.9738
F ×1 at 0.1253 0.1678 0.7862
F ×1 at 0.0710 0.1778 0.4606
F ×1 at 0.0998 0.1829 0.1640
Volume 212.6 Å³ per formula unit, formation energy -40.59 eV per formula unit

---

### Fe10O11F9
Space group P1 (No. 1), 30 atoms in the conventional cell
Cell: a = 4.591 Å, b = 4.607 Å, c = 15.087 Å, α = 89.57 °, β = 89.55 °, γ = 89.33 °
Fe ×1 at 0.9883 0.9533 0.0062
Fe ×1 at 0.0136 0.9771 0.1932
Fe ×1 at 0.0112 0.9785 0.3995
Fe ×1 at 0.0436 0.0088 0.5998
Fe ×1 at 0.0535 0.0148 0.8021
Fe ×1 at 0.5227 0.4886 0.0944
Fe ×1 at 0.4704 0.5090 0.4953
Fe ×1 at 0.4663 0.5091 0.3102
Fe ×1 at 0.4689 0.5100 0.6978
Fe ×1 at 0.4843 0.5263 0.8979
O ×1 at 0.2047 0.7744 0.1019
O ×1 at 0.1776 0.7998 0.2987
O ×1 at 0.1967 0.8068 0.5011
O ×1 at 0.2075 0.8271 0.6993
O ×1 at 0.1957 0.8131 0.9008
O ×1 at 0.2891 0.2949 0.4031
O ×1 at 0.3147 0.3265 0.5935
O ×1 at 0.3159 0.3239 0.7990
O ×1 at 0.6932 0.6762 0.9966
O ×1 at 0.6786 0.6878 0.4075
O ×1 at 0.8005 0.1790 0.1024
F ×1 at 0.2948 0.2886 0.9977
F ×1 at 0.3062 0.2953 0.2030
F ×1 at 0.6897 0.6805 0.2041
F ×1 at 0.7081 0.7138 0.6007
F ×1 at 0.7097 0.7179 0.7965
F ×1 at 0.7978 0.2024 0.5025
F ×1 at 0.7878 0.1947 0.2993
F ×1 at 0.7978 0.2014 0.8975
F ×1 at 0.8111 0.2204 0.6983
Volume 319.1 Å³ per formula unit, formation energy -59.80 eV per formula unit

---

### Fe4O5F3
Space group P1 (No. 1), 24 atoms in the conventional cell
Cell: a = 4.578 Å, b = 7.500 Å, c = 7.532 Å, α = 104.36 °, β = 90.87 °, γ = 91.18 °
Fe ×1 at 0.5043 0.8565 0.5896
Fe ×1 at 0.4899 0.6294 0.8788
Fe ×1 at 0.5504 0.3664 0.1339
Fe ×1 at 0.4930 0.1288 0.3796
Fe ×1 at 0.0015 0.7396 0.2351
Fe ×1 at 0.9771 0.5199 0.5256
Fe ×1 at 0.9396 0.2564 0.7561
Fe ×1 at 0.0388 0.0060 0.0047
O ×1 at 0.7901 0.4814 0.7361
O ×1 at 0.8112 0.7218 0.4604
O ×1 at 0.8097 0.2129 0.9749
O ×1 at 0.6929 0.5945 0.0967
O ×1 at 0.7037 0.3367 0.3636
O ×1 at 0.6860 0.0963 0.5830
O ×1 at 0.2956 0.9133 0.3878
O ×1 at 0.3066 0.6565 0.6529
O ×1 at 0.3111 0.1552 0.1695
O ×1 at 0.1960 0.7760 0.0211
F ×1 at 0.7950 0.9679 0.2105
F ×1 at 0.7080 0.8571 0.8422
F ×1 at 0.2947 0.3914 0.9053
F ×1 at 0.2055 0.0300 0.7706
F ×1 at 0.2060 0.5196 0.2770
F ×1 at 0.1933 0.2864 0.5451
Volume 125.2 Å³ per formula unit, formation energy -22.39 eV per formula unit

---

### FeOF
Space group P2/m (No. 10), 18 atoms in the conventional cell
Cell: a = 4.641 Å, b = 3.013 Å, c = 13.889 Å, β = 92.41 °
Fe ×1 at 0.0000 0.0000 0.5000
Fe ×2 at 0.0303 0.0000 0.8335
Fe ×2 at 0.5813 0.5000 0.6668
Fe ×1 at 0.5000 0.5000 0.0000
O ×2 at 0.1881 0.5000 0.4377
O ×2 at 0.2689 0.0000 0.2631
O ×2 at 0.3114 0.0000 0.9325
F ×2 at 0.2242 0.5000 0.7666
F ×2 at 0.1766 0.5000 0.1007
F ×2 at 0.3177 0.0000 0.6086
Volume 32.3 Å³ per formula unit, formation energy -6.17 eV per formula unit

---

### Fe4OF7
Space group Cmc2_1 (No. 36), 48 atoms in the conventional cell
Cell: a = 6.675 Å, b = 6.570 Å, c = 12.797 Å
Fe ×4 at 0.0000 0.9762 0.7491
Fe ×4 at 0.0000 0.9990 1.0000
Fe ×4 at 0.0000 0.5088 0.8714
Fe ×4 at 0.0000 0.5117 0.6337
O ×4 at 0.0000 0.3144 0.2430
F ×8 at 0.2994 0.4964 0.8773
F ×8 at 0.2942 0.5074 0.1213
F ×4 at 0.0000 0.2859 0.7407
F ×4 at 0.0000 0.3080 0.0056
F ×4 at 0.0000 0.3064 0.5093
Volume 140.3 Å³ per formula unit, formation energy -28.10 eV per formula unit

* * *

Relaxed crystal structures (±0.7 kcal/mol per atom)

Fe3O2F4
Space group P1 (No. 1), 18 atoms in the conventional cell
Cell: a = 4.651 Å, b = 5.589 Å, c = 7.713 Å, α = 85.43 °, β = 89.17 °, γ = 88.72 °
Fe ×1 at 0.5055 0.8267 0.6609; neighbours 2 O at 1.90–1.96 Å, 4 F at 1.99–2.03 Å
Fe ×1 at 0.5310 0.5093 0.0007; neighbours 3 O at 1.86–2.03 Å, 3 F at 2.03–2.09 Å
Fe ×1 at 0.4598 0.1895 0.3524; neighbours 2 O at 1.84–1.86 Å, 4 F at 2.00–2.16 Å
Fe ×1 at 0.0022 0.3385 0.6739; neighbours 2 O at 2.00–2.02 Å, 4 F at 2.08–2.13 Å
Fe ×1 at 0.0053 0.6494 0.3050; neighbours 2 O at 1.85 Å, 4 F at 2.00–2.10 Å
Fe ×1 at 0.9889 0.9918 0.0042; neighbours 5 F at 1.98–2.10 Å, 1 O at 1.98 Å
O ×1 at 0.7947 0.6985 0.1039; neighbours 3 Fe at 1.85–1.98 Å
O ×1 at 0.6859 0.5431 0.7656; neighbours 3 Fe at 1.90–2.00 Å
O ×1 at 0.3063 0.1240 0.5724; neighbours 3 Fe at 1.84–2.02 Å
O ×1 at 0.3048 0.4598 0.2271; neighbours 3 Fe at 1.85–2.03 Å
F ×1 at 0.8002 0.3723 0.4267; neighbours 3 Fe at 2.00–2.13 Å
F ×1 at 0.7883 0.0298 0.7692; neighbours 3 Fe at 1.99–2.09 Å
F ×1 at 0.6977 0.1978 0.1138; neighbours 3 Fe at 1.98–2.13 Å
F ×1 at 0.7135 0.8724 0.4302; neighbours 3 Fe at 2.01–2.16 Å
F ×1 at 0.2947 0.7985 0.8935; neighbours 3 Fe at 1.99–2.06 Å
F ×1 at 0.2138 0.9586 0.2393; neighbours 3 Fe at 2.00–2.10 Å
F ×1 at 0.1996 0.6433 0.5485; neighbours 3 Fe at 2.02–2.11 Å
F ×1 at 0.2079 0.2965 0.9126; neighbours 3 Fe at 2.07–2.09 Å
Volume 99.9 Å³ per formula unit, formation energy -451 kcal/mol

FeOF
Space group Pm (No. 6), 18 atoms in the conventional cell
Cell: a = 4.656 Å, b = 3.021 Å, c = 13.920 Å, β = 90.69 °
Fe ×1 at 0.9708 0.0000 0.9960; neighbours 5 O at 1.95–1.98 Å, 1 F at 2.14 Å
Fe ×1 at 0.9836 0.0000 0.6615; neighbours 1 O at 1.84 Å, 5 F at 1.96–2.02 Å
Fe ×1 at 0.9690 0.0000 0.3306; neighbours 3 O at 1.85–1.92 Å, 3 F at 2.06–2.16 Å
Fe ×1 at 0.4802 0.5000 0.8564; neighbours 3 O at 1.81–1.86 Å, 3 F at 2.20–2.35 Å
Fe ×1 at 0.5559 0.5000 0.4966; neighbours 3 O at 1.84–1.93 Å, 3 F at 2.06–2.20 Å
Fe ×1 at 0.5439 0.5000 0.1640; neighbours 3 O at 1.83–1.92 Å, 3 F at 2.07–2.17 Å
O ×1 at 0.8226 0.5000 0.4000; neighbours 3 Fe at 1.84–1.92 Å
O ×1 at 0.7888 0.5000 0.0620; neighbours 3 Fe at 1.83–1.97 Å
O ×1 at 0.6893 0.0000 0.8912; neighbours 3 Fe at 1.86–1.95 Å
O ×1 at 0.7001 0.0000 0.2321; neighbours 3 Fe at 1.85–1.92 Å
O ×1 at 0.7004 0.0000 0.5684; neighbours 3 Fe at 1.84–1.93 Å
O ×1 at 0.1795 0.5000 0.9377; neighbours 3 Fe at 1.81–1.98 Å
F ×1 at 0.8097 0.5000 0.7295; neighbours 3 Fe at 1.96–2.35 Å
F ×1 at 0.2939 0.0000 0.7592; neighbours 3 Fe at 1.97–2.20 Å
F ×1 at 0.3139 0.0000 0.4361; neighbours 3 Fe at 2.06–2.16 Å
F ×1 at 0.2890 0.0000 0.1082; neighbours 3 Fe at 2.07–2.14 Å
F ×1 at 0.1997 0.5000 0.5993; neighbours 3 Fe at 2.02–2.20 Å
F ×1 at 0.2097 0.5000 0.2712; neighbours 3 Fe at 2.06–2.17 Å
Volume 32.6 Å³ per formula unit, formation energy -143 kcal/mol

Fe5O3F7
Space group C2 (No. 5), 60 atoms in the conventional cell
Cell: a = 6.633 Å, b = 6.576 Å, c = 15.426 Å, β = 90.38 °
Fe ×4 at 0.5339 0.4894 0.8947; neighbours 2 O at 1.86–1.91 Å, 4 F at 2.03–2.08 Å
Fe ×4 at 0.0000 0.9736 0.3005; neighbours 2 O at 1.87–1.89 Å, 4 F at 2.00–2.14 Å
Fe ×2 at 0.0000 0.9694 0.5000; neighbours 2 O at 1.88 Å, 4 F at 1.97–2.18 Å
Fe ×2 at 0.0000 0.4923 0.0000; neighbours 2 O at 1.97 Å, 4 F at 2.06–2.17 Å
Fe ×4 at 0.9978 0.5119 0.3981; neighbours 1 O at 1.95 Å, 5 F at 2.05–2.09 Å
Fe ×4 at 0.0050 0.5218 0.1913; neighbours 2 O at 1.87–1.88 Å, 4 F at 2.01–2.10 Å
O ×4 at 0.9919 0.8068 0.2010; neighbours 3 Fe at 1.88–1.91 Å
O ×4 at 0.9994 0.8087 0.3992; neighbours 3 Fe at 1.87–1.95 Å
O ×4 at 0.1868 0.4991 0.0999; neighbours 3 Fe at 1.86–1.97 Å
F ×2 at 0.0000 0.8083 0.0000; neighbours 3 Fe at 2.03–2.08 Å
F ×4 at 0.2202 0.5008 0.8963; neighbours 3 Fe at 2.01–2.17 Å
F ×4 at 0.1974 0.5033 0.2939; neighbours 3 Fe at 2.02–2.09 Å
F ×4 at 0.2049 0.5032 0.4999; neighbours 3 Fe at 1.97–2.08 Å
F ×4 at 0.2007 0.5023 0.7077; neighbours 3 Fe at 2.00–2.09 Å
F ×2 at 0.0000 0.1787 0.0000; neighbours 3 Fe at 2.06 Å
F ×4 at 0.9995 0.1996 0.3985; neighbours 3 Fe at 2.05–2.18 Å
F ×4 at 0.9908 0.2048 0.2033; neighbours 3 Fe at 2.08–2.14 Å
Volume 168.2 Å³ per formula unit, formation energy -767 kcal/mol